Relaxed crystal structures (computed, from a machine-learned potential, ±0.03 eV per atom)

### ZnSnAs2O7
Space group P-1 (No. 2), 44 atoms in the conventional cell
Cell: a = 7.587 Å, b = 8.954 Å, c = 9.269 Å, α = 83.61 °, β = 87.06 °, γ = 68.64 °
Zn ×2 at 0.5864 0.1274 0.9151
Zn ×2 at 0.8825 0.3975 0.4387
Sn ×2 at 0.8557 0.3894 0.0300
Sn ×2 at 0.6292 0.1331 0.5473
As ×2 at 0.3217 0.2199 0.2234
As ×2 at 0.1811 0.2341 0.7243
As ×2 at 0.9603 0.0625 0.2680
As ×2 at 0.5417 0.4743 0.7416
O ×2 at 0.1887 0.9463 0.2445
O ×2 at 0.3092 0.5314 0.7228
O ×2 at 0.3756 0.1134 0.3858
O ×2 at 0.0778 0.2531 0.8845
O ×2 at 0.4181 0.1079 0.0854
O ×2 at 0.0881 0.3772 0.5883
O ×2 at 0.4469 0.3480 0.2066
O ×2 at 0.1677 0.0597 0.6668
O ×2 at 0.3871 0.6552 0.1077
O ×2 at 0.0664 0.8374 0.5869
O ×2 at 0.5849 0.8088 0.2657
O ×2 at 0.9082 0.6734 0.7914
O ×2 at 0.3222 0.5886 0.4003
O ×2 at 0.1441 0.8426 0.8875
Volume 145.7 Å³ per formula unit, formation energy -16.82 eV per formula unit

### ZnSnAsO5
Space group P2_1 (No. 4), 32 atoms in the conventional cell
Cell: a = 7.039 Å, b = 8.136 Å, c = 7.283 Å, β = 92.46 °
Zn ×2 at 0.2317 0.9346 0.3916
Zn ×2 at 0.2296 0.0390 0.8788
Sn ×2 at 0.0079 0.2516 0.2538
Sn ×2 at 0.5223 0.7183 0.7921
As ×2 at 0.7406 0.1176 0.8697
As ×2 at 0.7427 0.8903 0.3539
O ×2 at 0.8258 0.2565 0.0264
O ×2 at 0.7776 0.7702 0.5428
O ×2 at 0.7163 0.2051 0.6662
O ×2 at 0.7559 0.7748 0.1695
O ×2 at 0.5337 0.0574 0.9603
O ×2 at 0.9226 0.0287 0.3623
O ×2 at 0.9024 0.9661 0.8747
O ×2 at 0.5340 0.9920 0.3652
O ×2 at 0.2101 0.0955 0.1605
O ×2 at 0.1874 0.9022 0.6521
Volume 104.2 Å³ per formula unit, formation energy -12.89 eV per formula unit